Relaxed crystal structure (calculated, ±5 kJ/mol per atom)

### HfPtSi
Space group Pnma (No. 62), 12 atoms in the conventional cell
Cell: a = 6.545 Å, b = 3.869 Å, c = 7.481 Å
Hf ×4 at 0.9747 0.2500 0.3228; neighbours 5 Si at 2.72–2.82 Å, 6 Pt at 2.96–3.07 Å, 6 Hf at 3.30–3.87 Å
Si ×4 at 0.7613 0.7500 0.1228; neighbours 4 Pt at 2.46–2.55 Å, 5 Hf at 2.72–2.82 Å
Pt ×4 at 0.1456 0.7500 0.0642; neighbours 4 Si at 2.46–2.55 Å, 2 Pt at 2.88 Å, 6 Hf at 2.96–3.07 Å
Volume 47.4 Å³ per formula unit, formation energy -330 kJ/mol